## Relaxed crystal structures (calculated, ±5 kJ/mol per atom)

Li2H2SeO5
Space group P2_1 (No. 4), 20 atoms in the conventional cell
Cell: a = 5.556 Å, b = 4.960 Å, c = 8.373 Å, β = 107.45 °
Li ×2 at 0.4401 0.9076 0.1023; neighbours 4 O at 1.91–1.95 Å
Li ×2 at 0.3159 0.3976 0.4968; neighbours 4 O at 1.91–1.98 Å
H ×2 at 0.0076 0.2880 0.9502; neighbours 1 O at 0.97 Å
H ×2 at 0.9558 0.5264 0.8201; neighbours 1 O at 0.97 Å
Se ×2 at 0.7177 0.3966 0.2927; neighbours 4 O at 1.63 Å
O ×2 at 0.6106 0.2700 0.4385; neighbours 1 Se at 1.64 Å, 2 Li at 1.93–1.95 Å
O ×2 at 0.0921 0.9490 0.0872; neighbours 2 H at 0.97 Å, 1 Li at 1.91 Å
O ×2 at 0.4477 0.7759 0.8886; neighbours 1 Se at 1.63 Å, 2 Li at 1.92 Å
O ×2 at 0.0113 0.3125 0.3258; neighbours 1 Se at 1.63 Å, 1 Li at 1.91 Å
O ×2 at 0.6807 0.7243 0.2897; neighbours 1 Se at 1.64 Å, 2 Li at 1.95–1.98 Å
Volume 110.1 Å³ per formula unit, formation energy -1463 kJ/mol

LiH3Se2O6
Space group Pc (No. 7), 24 atoms in the conventional cell
Cell: a = 5.412 Å, b = 7.850 Å, c = 7.090 Å, β = 122.59 °
Li ×2 at 0.5268 0.2382 0.9978; neighbours 6 O at 2.07–2.25 Å
H ×2 at 0.4260 0.1505 0.3281; neighbours 1 O at 1.02 Å
H ×2 at 0.5307 0.3941 0.6020; neighbours 1 O at 1.02 Å
H ×2 at 0.0261 0.2257 0.5598; neighbours 1 O at 0.99 Å
Se ×2 at 0.1383 0.3955 0.2257; neighbours 3 O at 1.64–1.75 Å
Se ×2 at 0.8576 0.0996 0.7748; neighbours 3 O at 1.67–1.78 Å
O ×2 at 0.3305 0.2304 0.1937; neighbours 1 H at 1.02 Å, 1 Se at 1.75 Å, 1 Li at 2.16 Å
O ×2 at 0.7041 0.2741 0.8055; neighbours 1 Se at 1.68 Å, 1 Li at 2.07 Å
O ×2 at 0.9390 0.2926 0.2994; neighbours 1 Se at 1.64 Å, 1 Li at 2.14 Å
O ×2 at 0.1078 0.1999 0.7194; neighbours 1 H at 0.99 Å, 1 Se at 1.78 Å, 1 Li at 2.08 Å
O ×2 at 0.4245 0.4816 0.4769; neighbours 1 H at 1.02 Å, 1 Se at 1.75 Å, 1 Li at 2.25 Å
O ×2 at 0.6029 0.0246 0.5228; neighbours 1 Se at 1.67 Å, 1 Li at 2.09 Å
Volume 126.9 Å³ per formula unit, formation energy -1374 kJ/mol

LiVH2Si4O12
Space group P-1 (No. 2), 40 atoms in the conventional cell
Cell: a = 7.196 Å, b = 7.903 Å, c = 9.011 Å, α = 65.46 °, β = 89.24 °, γ = 89.37 °
Li ×2 at 0.6157 0.7946 0.8086; neighbours 5 O at 1.95–2.11 Å
V ×1 at 0.0000 0.5000 0.0000; neighbours 6 O at 1.82–1.89 Å
V ×1 at 0.5000 0.0000 0.0000; neighbours 6 O at 1.81–1.89 Å
Si ×2 at 0.8800 0.7795 0.1714; neighbours 4 O at 1.61–1.63 Å
Si ×2 at 0.7456 0.3977 0.3119; neighbours 4 O at 1.61–1.62 Å
Si ×2 at 0.7544 0.2040 0.6841; neighbours 4 O at 1.61 Å
Si ×2 at 0.6168 0.4384 0.8422; neighbours 4 O at 1.61–1.64 Å
H ×2 at 0.9056 0.7861 0.6651; neighbours 1 O at 0.97 Å
H ×2 at 0.8043 0.9521 0.5275; neighbours 1 O at 0.96 Å
O ×2 at 0.9065 0.3494 0.2098; neighbours 1 Si at 1.61 Å, 1 V at 1.89 Å
O ×2 at 0.9635 0.1411 0.7486; neighbours 2 Si at 1.61 Å
O ×2 at 0.7791 0.6002 0.3116; neighbours 2 Si at 1.62 Å
O ×2 at 0.9702 0.7054 0.0417; neighbours 1 Si at 1.63 Å, 1 V at 1.82 Å
O ×2 at 0.7846 0.8407 0.6246; neighbours 2 H at 0.96 Å, 1 Li at 1.95 Å
O ×2 at 0.7457 0.2367 0.4951; neighbours 2 Si at 1.61 Å
O ×2 at 0.7307 0.9442 0.0860; neighbours 1 Si at 1.61 Å, 1 V at 1.81 Å
O ×2 at 0.7570 0.5370 0.9189; neighbours 1 Si at 1.61 Å, 1 V at 1.88 Å, 1 Li at 2.11 Å
O ×2 at 0.7105 0.3990 0.6961; neighbours 2 Si at 1.61 Å
O ×2 at 0.5429 0.4005 0.2335; neighbours 2 Si at 1.62 Å, 1 Li at 2.09 Å
O ×2 at 0.6034 0.0517 0.7914; neighbours 1 Si at 1.61 Å, 1 V at 1.89 Å, 1 Li at 1.97 Å
O ×2 at 0.4715 0.7542 0.0264; neighbours 1 Si at 1.62 Å, 1 V at 1.87 Å, 1 Li at 2.11 Å
Volume 233.1 Å³ per formula unit, formation energy -4983 kJ/mol

Li3VH2Si4O12
Space group P-1 (No. 2), 44 atoms in the conventional cell
Cell: a = 7.424 Å, b = 7.926 Å, c = 9.069 Å, α = 65.55 °, β = 88.35 °, γ = 88.96 °
Li ×2 at 0.0874 0.7317 0.1513; neighbours 4 O at 1.91–2.10 Å
Li ×2 at 0.3908 0.7668 0.3225; neighbours 3 O at 1.87–1.91 Å
Li ×2 at 0.3220 0.3456 0.8962; neighbours 4 O at 1.92–2.06 Å
V ×1 at 0.0000 0.5000 0.0000; neighbours 6 O at 1.99–2.05 Å
V ×1 at 0.5000 0.0000 0.0000; neighbours 6 O at 1.95–2.10 Å
Si ×2 at 0.1254 0.0586 0.1661; neighbours 4 O at 1.59–1.64 Å
Si ×2 at 0.2428 0.3054 0.3164; neighbours 4 O at 1.60–1.64 Å
Si ×2 at 0.2442 0.1117 0.6869; neighbours 4 O at 1.60–1.63 Å
Si ×2 at 0.3928 0.7307 0.8202; neighbours 4 O at 1.60–1.65 Å
H ×2 at 0.1812 0.6532 0.5801; neighbours 1 O at 0.96 Å
H ×2 at 0.2109 0.4996 0.5164; neighbours 1 O at 0.97 Å
O ×2 at 0.0788 0.2450 0.0128; neighbours 1 Si at 1.59 Å, 2 Li at 1.91–2.06 Å, 1 V at 2.05 Å
O ×2 at 0.1135 0.4712 0.2087; neighbours 1 Si at 1.60 Å, 1 Li at 1.92 Å, 1 V at 2.02 Å
O ×2 at 0.0454 0.0832 0.7707; neighbours 2 Si at 1.62–1.64 Å, 1 Li at 2.10 Å
O ×2 at 0.1913 0.1084 0.3129; neighbours 2 Si at 1.63 Å
O ×2 at 0.2308 0.6294 0.4911; neighbours 2 H at 0.96 Å, 1 Li at 1.87 Å
O ×2 at 0.2243 0.2760 0.5057; neighbours 2 Si at 1.63 Å
O ×2 at 0.2700 0.9242 0.1310; neighbours 1 Si at 1.62 Å, 2 Li at 1.91–2.01 Å, 1 V at 2.00 Å
O ×2 at 0.2354 0.5808 0.8821; neighbours 1 Si at 1.60 Å, 1 Li at 1.92 Å, 1 V at 1.99 Å
O ×2 at 0.3151 0.9230 0.6771; neighbours 2 Si at 1.61–1.65 Å
O ×2 at 0.4537 0.3516 0.2662; neighbours 2 Si at 1.62–1.64 Å
O ×2 at 0.3800 0.1811 0.7840; neighbours 1 Si at 1.60 Å, 2 Li at 1.90–1.99 Å, 1 V at 2.10 Å
O ×2 at 0.5126 0.2199 0.0454; neighbours 1 Si at 1.61 Å, 1 Li at 1.94 Å, 1 V at 1.95 Å
Volume 242.8 Å³ per formula unit, formation energy -5703 kJ/mol

LiSm4H4O8
Space group Pm (No. 6), 17 atoms in the conventional cell
Cell: a = 5.231 Å, b = 3.620 Å, c = 11.153 Å, β = 94.16 °
Li ×1 at 0.4243 0.0000 0.0028; neighbours 4 O at 1.98–2.13 Å
Sm ×1 at 0.9042 0.0000 0.8401; neighbours 7 O at 2.33–3.20 Å
Sm ×1 at 0.6013 0.0000 0.3567; neighbours 6 O at 2.27–2.43 Å
Sm ×1 at 0.3874 0.5000 0.6369; neighbours 6 O at 2.23–2.51 Å
Sm ×1 at 0.0900 0.5000 0.1518; neighbours 7 O at 2.27–3.06 Å
H ×1 at 0.8494 0.0000 0.5963; neighbours 1 O at 0.99 Å
H ×1 at 0.6796 0.0000 0.1209; neighbours 1 O at 0.98 Å
H ×1 at 0.3776 0.5000 0.8953; neighbours 1 O at 1.01 Å
H ×1 at 0.1365 0.5000 0.3921; neighbours 1 O at 0.98 Å
O ×1 at 0.8140 0.0000 0.0643; neighbours 1 H at 0.98 Å, 1 Li at 2.10 Å, 3 Sm at 2.47–2.58 Å
O ×1 at 0.8356 0.5000 0.3079; neighbours 3 Sm at 2.27 Å
O ×1 at 0.6257 0.5000 0.8114; neighbours 3 Sm at 2.23–2.33 Å
O ×1 at 0.6650 0.0000 0.5681; neighbours 1 H at 0.99 Å, 4 Sm at 2.36–3.20 Å
O ×1 at 0.3229 0.5000 0.4115; neighbours 1 H at 0.98 Å, 4 Sm at 2.43–3.06 Å
O ×1 at 0.3557 0.0000 0.1748; neighbours 1 Li at 1.98 Å, 3 Sm at 2.29–2.32 Å
O ×1 at 0.1481 0.0000 0.6716; neighbours 3 Sm at 2.25–2.35 Å
O ×1 at 0.2326 0.5000 0.9498; neighbours 1 H at 1.01 Å, 2 Li at 2.13 Å, 3 Sm at 2.42–2.72 Å
Volume 210.6 Å³ per formula unit, formation energy -4235 kJ/mol

Li2SnH6O6
Space group P2_1/c (No. 14), 30 atoms in the conventional cell
Cell: a = 5.125 Å, b = 5.397 Å, c = 9.914 Å, β = 113.96 °
Li ×4 at 0.5569 0.7444 0.6546; neighbours 4 O at 1.91–2.03 Å
Sn ×2 at 0.0000 0.0000 0.0000; neighbours 6 O at 2.04–2.07 Å
H ×4 at 0.5000 0.8209 0.8774; neighbours 1 O at 0.98 Å
H ×4 at 0.8437 0.4355 0.0683; neighbours 1 O at 0.98 Å
H ×4 at 0.0562 0.7577 0.2343; neighbours 1 O at 0.97 Å
O ×4 at 0.6142 0.9104 0.8347; neighbours 1 H at 0.98 Å, 2 Li at 1.91–2.03 Å, 1 Sn at 2.05 Å
O ×4 at 0.7624 0.2691 0.0478; neighbours 1 H at 0.98 Å, 1 Li at 2.01 Å, 1 Sn at 2.07 Å
O ×4 at 0.9118 0.7587 0.1338; neighbours 1 H at 0.97 Å, 1 Li at 1.91 Å, 1 Sn at 2.04 Å
Volume 125.3 Å³ per formula unit, formation energy -2261 kJ/mol

LiSr2H8O6
Space group Pm (No. 6), 17 atoms in the conventional cell
Cell: a = 5.764 Å, b = 3.882 Å, c = 8.920 Å, β = 95.79 °
Sr ×1 at 0.6770 0.0000 0.6807; neighbours 6 O at 2.49–2.72 Å
Sr ×1 at 0.2072 0.0000 0.0889; neighbours 5 O at 2.44–2.75 Å
Li ×1 at 0.3998 0.5000 0.3484; neighbours 3 O at 1.85–1.99 Å
H ×2 at 0.1723 0.7995 0.7627; neighbours 1 O at 1.00 Å
H ×2 at 0.9182 0.1963 0.3801; neighbours 1 O at 0.98 Å
H ×1 at 0.9919 0.5000 0.5837; neighbours 1 O at 0.96 Å
H ×1 at 0.9226 0.5000 0.2060; neighbours 1 O at 0.97 Å
H ×1 at 0.3151 0.5000 0.5931; neighbours 1 O at 0.96 Å
H ×1 at 0.5971 0.5000 0.0921; neighbours 1 O at 0.97 Å
O ×1 at 0.2657 0.0000 0.8058; neighbours 2 H at 1.00 Å, 2 Sr at 2.58–2.72 Å
O ×1 at 0.8456 0.0000 0.4270; neighbours 2 H at 0.98 Å, 1 Sr at 2.55 Å
O ×1 at 0.9868 0.5000 0.6915; neighbours 1 H at 0.96 Å, 2 Sr at 2.63 Å
O ×1 at 0.0621 0.5000 0.2769; neighbours 1 H at 0.97 Å, 1 Li at 1.99 Å, 2 Sr at 2.75 Å
O ×1 at 0.4663 0.5000 0.5562; neighbours 1 H at 0.96 Å, 1 Li at 1.85 Å, 2 Sr at 2.49 Å
O ×1 at 0.4571 0.5000 0.1435; neighbours 1 H at 0.97 Å, 1 Li at 1.89 Å, 2 Sr at 2.44 Å
Volume 198.6 Å³ per formula unit, formation energy -2523 kJ/mol

LiTcH6O7
Space group P6_3mc (No. 186), 30 atoms in the conventional cell
Cell: a = 7.812 Å, c = 5.387 Å
Li ×2 at 0.0000 0.0000 0.1026; neighbours 6 O at 2.11 Å
Tc ×2 at 0.6667 0.3333 0.4069; neighbours 4 O at 1.71 Å
H ×12 at 0.2624 0.3285 0.3488; neighbours 1 O at 0.97 Å
O ×2 at 0.6667 0.3333 0.7235; neighbours 1 Tc at 1.71 Å
O ×6 at 0.5462 0.0924 0.3052; neighbours 1 Tc at 1.72 Å
O ×6 at 0.1204 0.2408 0.3522; neighbours 2 H at 0.97 Å, 2 Li at 2.11 Å
Volume 142.4 Å³ per formula unit, formation energy -1950 kJ/mol